# Crystal structure (calculated, from a machine-learned potential, ±5 kJ/mol per atom)

CrN2
Space group P1 (No. 1), 24 atoms in the conventional cell
Cell: a = 5.132 Å, b = 7.896 Å, c = 8.181 Å, α = 103.62 °, β = 92.55 °, γ = 101.65 °
Cr ×1 at 0.4824 0.6841 0.2991; neighbours 5 N at 1.71–2.03 Å
Cr ×1 at 0.7408 0.9935 0.0581; neighbours 6 N at 1.87–2.34 Å, 2 Cr at 2.53–2.58 Å
Cr ×1 at 0.5356 0.3647 0.6838; neighbours 4 N at 1.76–1.94 Å, 1 Cr at 2.60 Å
Cr ×1 at 0.0553 0.2114 0.8538; neighbours 4 N at 1.67–1.87 Å
Cr ×1 at 0.4802 0.0267 0.6683; neighbours 5 N at 1.75–2.25 Å, 1 Cr at 2.60 Å
Cr ×1 at 0.9031 0.8139 0.7915; neighbours 5 N at 1.60–2.07 Å, 1 Cr at 2.58 Å
Cr ×1 at 0.6014 0.0357 0.3555; neighbours 5 N at 1.63–2.06 Å, 1 Cr at 2.53 Å
Cr ×1 at 0.2673 0.2286 0.2695; neighbours 5 N at 1.70–2.04 Å
N ×1 at 0.5275 0.8620 0.4897; neighbours 3 Cr at 1.77–1.94 Å
N ×1 at 0.9952 0.8207 0.9827; neighbours 2 Cr at 1.60–2.08 Å
N ×1 at 0.4268 0.2001 0.4923; neighbours 4 Cr at 1.77–2.25 Å
N ×1 at 0.0251 0.1980 0.0659; neighbours 3 Cr at 1.78–1.97 Å
N ×1 at 0.3954 0.4493 0.2902; neighbours 2 Cr at 1.70–1.80 Å
N ×1 at 0.5451 0.8122 0.1573; neighbours 3 Cr at 1.71–2.06 Å
N ×1 at 0.8198 0.5600 0.6649; neighbours 1 N at 1.18 Å, 2 Cr at 1.94–1.98 Å
N ×1 at 0.1604 0.0051 0.7394; neighbours 3 Cr at 1.75–1.94 Å
N ×1 at 0.8695 0.6746 0.2999; neighbours 1 N at 1.10 Å, 1 Cr at 2.00 Å
N ×1 at 0.0830 0.6753 0.2886; neighbours 1 N at 1.10 Å, 1 Cr at 2.03 Å
N ×1 at 0.2903 0.3864 0.8415; neighbours 2 Cr at 1.67–1.85 Å
N ×1 at 0.7442 0.2446 0.7629; neighbours 3 Cr at 1.76–1.93 Å
N ×1 at 0.0299 0.6160 0.6215; neighbours 1 N at 1.18 Å, 1 Cr at 2.07 Å
N ×1 at 0.6349 0.9265 0.8268; neighbours 3 Cr at 1.78–1.89 Å
N ×1 at 0.9187 0.1048 0.3412; neighbours 3 Cr at 1.63–2.34 Å
N ×1 at 0.4678 0.1057 0.1554; neighbours 3 Cr at 1.71–1.98 Å
Volume 39.3 Å³ per formula unit, formation energy 78 kJ/mol